# Crystal structure (computed, machine-learned potential, ±0.03 eV/atom)

MgZnCu2SnS4
Space group C2 (No. 5), 18 atoms in the conventional cell
Cell: a = 7.752 Å, b = 9.358 Å, c = 5.904 Å, β = 125.93 °
Mg ×2 at 0.5000 0.4320 0.0000; neighbours 4 S at 2.54–2.59 Å
Zn ×2 at 0.5000 0.7984 0.0000; neighbours 4 S at 2.37–2.41 Å
Cu ×2 at 0.5000 0.5047 0.5000; neighbours 4 S at 2.31–2.33 Å
Cu ×2 at 0.5000 0.1208 0.0000; neighbours 2 S at 2.19 Å
Sn ×2 at 0.5000 0.1000 0.5000; neighbours 4 S at 2.66–2.80 Å
S ×4 at 0.7202 0.8935 0.4688; neighbours 1 Cu at 2.31 Å, 1 Zn at 2.41 Å, 1 Mg at 2.59 Å, 1 Sn at 2.66 Å
S ×4 at 0.8131 0.1281 0.0769; neighbours 2 Cu at 2.19–2.33 Å, 1 Zn at 2.37 Å, 1 Mg at 2.54 Å, 1 Sn at 2.80 Å
Volume 173.4 Å³ per formula unit, formation energy -0.596 eV/atom

Rb5Co2O4
Space group P1 (No. 1), 22 atoms in the conventional cell
Cell: a = 6.565 Å, b = 6.965 Å, c = 12.061 Å, α = 99.66 °, β = 103.58 °, γ = 94.11 °
Rb ×1 at 0.7611 0.5006 0.8402; neighbours 4 O at 2.69–3.47 Å
Rb ×1 at 0.2358 0.5201 0.1517; neighbours 3 O at 2.63–3.12 Å
Rb ×1 at 0.6462 0.9665 0.6614; neighbours 4 O at 2.75–2.95 Å
Rb ×1 at 0.3824 0.0417 0.3433; neighbours 4 O at 2.67–3.21 Å
Rb ×1 at 0.7968 0.1070 0.0069; neighbours 3 O at 2.61–2.80 Å
Rb ×1 at 0.3041 0.8927 0.0032; neighbours 3 O at 2.74–2.82 Å
Rb ×1 at 0.2098 0.7175 0.7087; neighbours 4 O at 2.80–2.92 Å
Rb ×1 at 0.8125 0.3037 0.2988; neighbours 4 O at 2.71–3.26 Å
Rb ×1 at 0.8480 0.8127 0.4030; neighbours 3 O at 2.72–2.95 Å
Rb ×1 at 0.2076 0.2230 0.6085; neighbours 6 O at 2.74–3.75 Å
Co ×1 at 0.6900 0.6768 0.1134; neighbours 2 O at 1.75–1.77 Å
Co ×1 at 0.3605 0.3278 0.9104; neighbours 3 O at 1.78–2.06 Å
Co ×1 at 0.3332 0.5928 0.4619; neighbours 3 O at 1.78–2.06 Å
Co ×1 at 0.6831 0.3905 0.5600; neighbours 2 O at 1.75–1.78 Å
O ×1 at 0.6839 0.9208 0.1755; neighbours 1 Co at 1.75 Å, 5 Rb at 2.79–3.21 Å
O ×1 at 0.4227 0.0955 0.8408; neighbours 1 Co at 1.81 Å, 6 Rb at 2.77–3.47 Å
O ×1 at 0.7831 0.1788 0.5059; neighbours 1 Co at 1.75 Å, 5 Rb at 2.74–2.88 Å
O ×1 at 0.2691 0.8408 0.5001; neighbours 1 Co at 1.82 Å, 5 Rb at 2.72–2.89 Å
O ×1 at 0.1830 0.5090 0.8962; neighbours 1 Co at 1.78 Å, 5 Rb at 2.69–3.75 Å
O ×1 at 0.6186 0.4255 0.0488; neighbours 2 Co at 1.77–2.06 Å, 4 Rb at 2.61–3.26 Å
O ×1 at 0.5327 0.5664 0.6170; neighbours 2 Co at 1.78–2.06 Å, 4 Rb at 2.76–3.06 Å
O ×1 at 0.2361 0.3899 0.3444; neighbours 1 Co at 1.78 Å, 4 Rb at 2.63–3.61 Å
Volume 262.5 Å³ per formula unit, formation energy -1.201 eV/atom